Polymorphs of LuB2C2 (calculated, from a machine-learned potential, ±0.8 kcal/mol)

a) P4_2/mmc, 48.7 Å³ per formula unit, energy above the lowest 20.3 kcal/mol
   Lu: 8 C at 2.65 Å, 8 B at 2.67 Å, 6 Lu at 3.45–3.76 Å
   B: 2 C at 1.59 Å, 1 B at 1.61 Å, 4 Lu at 2.67 Å
   C: 1 C at 1.41 Å, 2 B at 1.59 Å, 4 Lu at 2.65 Å
b) P4/mbm, 47.9 Å³ per formula unit, energy above the lowest 0.0 kcal/mol
   Lu: 8 C at 2.62 Å, 8 B at 2.67 Å, 6 Lu at 3.41–3.75 Å
   B: 3 C at 1.51–1.59 Å, 4 Lu at 2.67 Å
   C: 3 B at 1.51–1.59 Å, 4 Lu at 2.62 Å

Crystal structures (±0.05 eV/atom)

### Lu2Ni3B6
Space group Cmmm (No. 65), 22 atoms in the conventional cell
Cell: a = 7.588 Å, b = 8.586 Å, c = 3.415 Å
Lu ×4 at 0.0000 0.2231 0.0000; neighbours 12 B at 2.69–2.71 Å, 6 Ni at 2.83–2.93 Å, 5 Lu at 3.42–3.83 Å
Ni ×4 at 0.2743 0.0000 0.0000; neighbours 6 B at 2.10–2.15 Å, 2 Ni at 2.42 Å, 4 Lu at 2.83–2.93 Å
Ni ×2 at 0.5000 0.0000 0.5000; neighbours 4 B at 2.20 Å, 4 Ni at 2.42 Å, 4 Lu at 2.93 Å
B ×4 at 0.1128 0.0000 0.5000; neighbours 3 B at 1.71–1.74 Å, 2 Ni at 2.10 Å, 4 Lu at 2.71 Å
B ×8 at 0.2654 0.1511 0.5000; neighbours 2 B at 1.71–1.74 Å, 3 Ni at 2.15–2.20 Å, 4 Lu at 2.69–2.71 Å
Volume 111.3 Å³ per formula unit, formation energy -0.609 eV/atom

---

### Li2Fe3F8
Space group P-1 (No. 2), 26 atoms in the conventional cell
Cell: a = 5.521 Å, b = 6.272 Å, c = 8.395 Å, α = 85.23 °, β = 77.60 °, γ = 88.37 °
Li ×2 at 0.3527 0.1526 0.8116; neighbours 4 F at 1.83–1.96 Å
Li ×2 at 0.8052 0.8732 0.8609; neighbours 5 F at 1.88–2.16 Å
Fe ×2 at 0.2244 0.8743 0.5564; neighbours 7 F at 2.06–2.17 Å
Fe ×2 at 0.7221 0.6041 0.5677; neighbours 7 F at 2.03–2.25 Å
Fe ×2 at 0.2548 0.6346 0.9813; neighbours 6 F at 1.97–2.17 Å
F ×2 at 0.1371 0.3411 0.9348; neighbours 2 Li at 1.87–2.16 Å, 2 Fe at 2.06–2.13 Å
F ×2 at 0.6217 0.5935 0.8424; neighbours 1 Li at 2.08 Å, 3 Fe at 2.13–2.25 Å
F ×2 at 0.1665 0.8885 0.8192; neighbours 2 Li at 1.95 Å, 2 Fe at 2.12–2.17 Å
F ×2 at 0.6385 0.1389 0.9008; neighbours 2 Li at 1.88–1.90 Å, 1 Fe at 1.97 Å
F ×2 at 0.4116 0.1513 0.5883; neighbours 1 Li at 1.83 Å, 3 Fe at 2.11–2.15 Å
F ×2 at 0.9179 0.3286 0.5874; neighbours 3 Fe at 2.03–2.16 Å
F ×2 at 0.3400 0.5719 0.6271; neighbours 3 Fe at 2.06–2.14 Å
F ×2 at 0.8361 0.8965 0.6323; neighbours 1 Li at 1.88 Å, 3 Fe at 2.11–2.12 Å
Volume 141.5 Å³ per formula unit, formation energy -2.609 eV/atom

---

### K3Mg20In14
Space group Pm-3m (No. 221), 37 atoms in the conventional cell
Cell: a = 9.682 Å
K ×3 at 0.5000 0.0000 0.5000; neighbours 12 Mg at 3.62–3.95 Å, 8 In at 3.68 Å
Mg ×12 at 0.0000 0.2356 0.2356; neighbours 5 In at 3.06–3.23 Å, 6 Mg at 3.23–3.40 Å, 1 K at 3.62 Å
Mg ×8 at 0.3265 0.3265 0.3265; neighbours 4 In at 2.91–2.93 Å, 6 Mg at 3.36–3.40 Å, 3 K at 3.95 Å
In ×1 at 0.5000 0.5000 0.5000; neighbours 8 Mg at 2.91 Å
In ×12 at 0.8488 0.5000 0.8488; neighbours 2 In at 2.93 Å, 6 Mg at 2.93–3.06 Å, 2 K at 3.68 Å
In ×1 at 0.0000 0.0000 0.0000; neighbours 12 Mg at 3.23 Å
Volume 907.6 Å³ per formula unit, formation energy -0.153 eV/atom

---

### SmYCo4
Space group F-43m (No. 216), 24 atoms in the conventional cell
Cell: a = 7.221 Å
Sm ×4 at 0.0000 0.0000 0.0000; neighbours 12 Co at 2.99 Å, 4 Y at 3.13 Å
Y ×4 at 0.7500 0.2500 0.7500; neighbours 12 Co at 2.99 Å, 4 Sm at 3.13 Å
Co ×16 at 0.8753 0.3753 0.1247; neighbours 6 Co at 2.55 Å, 3 Y at 2.99 Å, 3 Sm at 2.99 Å
Volume 94.1 Å³ per formula unit, formation energy -0.163 eV/atom